Relaxed crystal structures (computed, machine-learned potential, ±0.05 eV/atom)

SmIr2Ge2
Space group P4/nmm (No. 129), 10 atoms in the conventional cell
Cell: a = 4.208 Å, c = 9.993 Å
Sm ×2; neighbours 9 Ir at 3.20–3.73 Å, 9 Ge at 3.22–3.86 Å, 4 Sm at 4.21 Å
Ge ×2; neighbours 4 Ir at 2.46 Å, 4 Sm at 3.23 Å
Ge ×2; neighbours 5 Ir at 2.40–2.48 Å, 5 Sm at 3.22–3.86 Å
Ir ×2; neighbours 4 Ge at 2.48 Å, 4 Ir at 2.98 Å, 4 Sm at 3.30 Å
Ir ×2; neighbours 5 Ge at 2.40–2.46 Å, 5 Sm at 3.20–3.73 Å
Volume 88.5 Å³ per formula unit, formation energy -0.826 eV/atom

---

Na9Zn8Nb4P9S9O72
Space group P1 (No. 1), 111 atoms in the conventional cell
Cell: a = 8.691 Å, b = 8.706 Å, c = 21.645 Å, α = 89.76 °, β = 89.67 °, γ = 60.12 °
Na: neighbours 6 to 9 O at 2.29–3.05 Å
Nb: neighbours 6 O at 1.87–2.07 Å
Zn: neighbours 5 to 6 O at 1.93–2.30 Å
P: neighbours 4 O at 1.48–1.64 Å
S: neighbours 4 O at 1.43–1.53 Å
O: neighbours 0 to 1 S at 1.43–1.53 Å, 0 to 1 Zn at 1.93–2.30 Å, 0 to 3 Na at 2.29–3.05 Å, 0 to 1 P at 1.48–1.64 Å, 0 to 1 Nb at 1.87–2.07 Å
Volume 1419.9 Å³ per formula unit, formation energy -2.179 eV/atom

---

FeZr2H5
Space group P4/ncc (No. 130), 32 atoms in the conventional cell
Cell: a = 6.880 Å, c = 5.560 Å
Zr ×8; neighbours 8 H at 2.04–2.13 Å
Fe ×4; neighbours 4 H at 1.63 Å
H ×4; neighbours 4 Zr at 2.09 Å
H ×16; neighbours 1 Fe at 1.63 Å, 3 Zr at 2.04–2.13 Å
Volume 65.8 Å³ per formula unit, formation energy -0.425 eV/atom